Crystal structures (computed, from a machine-learned potential, ±0.07 eV/atom)

### SmRhIn
Space group P-62m (No. 189), 9 atoms in the conventional cell
Cell: a = 7.429 Å, c = 3.990 Å
Sm ×3 at 0.0000 0.4105 0.0000; neighbours 5 Rh at 3.00–3.05 Å, 6 In at 3.21–3.33 Å, 6 Sm at 3.89–3.99 Å
In ×3 at 0.2516 0.2516 0.5000; neighbours 4 Rh at 2.73–2.83 Å, 6 Sm at 3.21–3.33 Å, 2 In at 3.24 Å
Rh ×2 at 0.3333 0.6667 0.5000; neighbours 3 In at 2.83 Å, 6 Sm at 3.00 Å
Rh ×1 at 0.0000 0.0000 0.0000; neighbours 6 In at 2.73 Å, 3 Sm at 3.05 Å
Volume 63.6 Å³ per formula unit, formation energy -0.811 eV/atom

### SmRh2In
Space group Fm-3m (No. 225), 16 atoms in the conventional cell
Cell: a = 6.608 Å
Sm ×4 at 0.0000 0.0000 0.0000; neighbours 8 Rh at 2.86 Å, 6 In at 3.30 Å, 12 Sm at 4.67 Å
In ×4 at 0.5000 0.5000 0.5000; neighbours 8 Rh at 2.86 Å, 6 Sm at 3.30 Å
Rh ×8 at 0.7500 0.2500 0.7500; neighbours 4 Sm at 2.86 Å, 4 In at 2.86 Å, 6 Rh at 3.30 Å
Volume 72.1 Å³ per formula unit, formation energy -0.745 eV/atom

### TaRh2In
Space group Cmmm (No. 65), 8 atoms in the conventional cell
Cell: a = 5.972 Å, b = 7.139 Å, c = 2.948 Å
Ta ×2 at 0.5000 0.0000 0.5000; neighbours 8 Rh at 2.75 Å, 2 Ta at 2.95 Å, 4 In at 2.99–3.57 Å
In ×2 at 0.0000 0.0000 0.5000; neighbours 8 Rh at 2.75 Å, 2 In at 2.95 Å, 4 Ta at 2.99–3.57 Å
Rh ×4 at 0.2500 0.2500 0.0000; neighbours 4 In at 2.75 Å, 4 Ta at 2.75 Å, 4 Rh at 2.95–2.99 Å
Volume 62.8 Å³ per formula unit, formation energy -0.486 eV/atom

### TbRhIn5
Space group P4/mmm (No. 123), 7 atoms in the conventional cell
Cell: a = 4.566 Å, c = 7.376 Å
Tb ×1 at 0.5000 0.5000 0.0000; neighbours 12 In at 3.18–3.23 Å, 2 Rh at 3.69 Å, 4 Tb at 4.57 Å
In ×1 at 0.0000 0.0000 0.0000; neighbours 8 In at 3.18 Å, 4 Tb at 3.23 Å
In ×4 at 0.0000 0.5000 0.6994; neighbours 2 Rh at 2.72 Å, 7 In at 2.94–3.23 Å, 2 Tb at 3.18 Å
Rh ×1 at 0.5000 0.5000 0.5000; neighbours 8 In at 2.72 Å, 2 Tb at 3.69 Å
Volume 153.7 Å³ per formula unit, formation energy -0.556 eV/atom

### ThRh2In
Space group Fm-3m (No. 225), 16 atoms in the conventional cell
Cell: a = 6.756 Å
Th ×4 at 0.0000 0.0000 0.5000; neighbours 8 Rh at 2.93 Å, 6 In at 3.38 Å, 12 Th at 4.78 Å
In ×4 at 0.0000 0.0000 0.0000; neighbours 8 Rh at 2.93 Å, 6 Th at 3.38 Å
Rh ×8 at 0.2500 0.7500 0.2500; neighbours 4 In at 2.93 Å, 4 Th at 2.93 Å, 6 Rh at 3.38 Å
Volume 77.1 Å³ per formula unit, formation energy -0.737 eV/atom

### TiRh2In
Space group I4/mmm (No. 139), 8 atoms in the conventional cell
Cell: a = 4.214 Å, c = 6.826 Å
Ti ×2 at 0.0000 0.0000 0.5000; neighbours 8 Rh at 2.71 Å, 6 In at 2.98–3.41 Å
In ×2 at 0.5000 0.5000 0.5000; neighbours 8 Rh at 2.71 Å, 6 Ti at 2.98–3.41 Å
Rh ×4 at 0.5000 0.0000 0.2500; neighbours 4 Ti at 2.71 Å, 4 In at 2.71 Å, 6 Rh at 2.98–3.41 Å
Volume 60.6 Å³ per formula unit, formation energy -0.783 eV/atom